Relaxed crystal structure (computed, ±0.03 eV/atom)

Gd2ZrSe5
Space group Pnma (No. 62), 32 atoms in the conventional cell
Cell: a = 11.995 Å, b = 8.099 Å, c = 7.567 Å
Gd ×8 at 0.3215 0.5033 0.9725; neighbours 8 Se at 2.94–3.09 Å
Zr ×4 at 0.4932 0.2500 0.4216; neighbours 7 Se at 2.63–2.81 Å
Se ×8 at 0.0915 0.4609 0.8353; neighbours 2 Zr at 2.63–2.77 Å, 2 Gd at 2.95–2.97 Å
Se ×4 at 0.3184 0.2500 0.6665; neighbours 1 Zr at 2.80 Å, 4 Gd at 2.99–3.09 Å
Se ×4 at 0.9966 0.2500 0.4501; neighbours 1 Zr at 2.81 Å, 4 Gd at 2.96–2.99 Å
Se ×4 at 0.2094 0.2500 0.1867; neighbours 1 Zr at 2.72 Å, 4 Gd at 2.94–2.97 Å
Volume 183.8 Å³ per formula unit, formation energy -1.935 eV/atom


Relaxed crystal structure (±0.05 eV/atom)

GdSi2
Space group P6/mmm (No. 191), 3 atoms in the conventional cell
Cell: a = 4.075 Å, c = 3.985 Å
Gd ×1 at 0.0000 0.0000 0.0000; neighbours 12 Si at 3.08 Å, 8 Gd at 3.98–4.07 Å
Si ×2 at 0.6667 0.3333 0.5000; neighbours 3 Si at 2.35 Å, 6 Gd at 3.08 Å
Volume 57.3 Å³ per formula unit, formation energy -0.565 eV/atom
Same arrangement of atoms: CeGa2, TmSi2, HoSi2, UGa2